Relaxed crystal structures (calculated, from a machine-learned potential, ±0.04 eV/atom)

Pb2UTe3O11
Space group P2_1/c (No. 14), 68 atoms in the conventional cell
Cell: a = 6.933 Å, b = 13.364 Å, c = 13.333 Å, β = 120.01 °
U ×4 at 0.8653 0.7187 0.7572; neighbours 7 O at 1.82–2.44 Å
Te ×4 at 0.1704 0.7435 0.5735; neighbours 4 O at 1.89–2.42 Å
Te ×4 at 0.4813 0.7364 0.4123; neighbours 3 O at 1.87–1.90 Å
Te ×4 at 0.5279 0.4820 0.2435; neighbours 3 O at 1.88 Å
Pb ×4 at 0.8389 0.5545 0.0627; neighbours 6 O at 2.32–2.79 Å
Pb ×4 at 0.1955 0.4950 0.4382; neighbours 7 O at 2.40–2.91 Å
O ×4 at 0.2045 0.7094 0.4046; neighbours 2 Te at 1.90–2.42 Å, 1 U at 2.39 Å, 1 Pb at 2.91 Å
O ×4 at 0.9939 0.5964 0.7708; neighbours 1 U at 1.83 Å, 2 Pb at 2.71–2.79 Å
O ×4 at 0.6480 0.6764 0.5599; neighbours 1 Te at 1.89 Å, 1 U at 2.35 Å, 1 Pb at 2.53 Å
O ×4 at 0.0801 0.6080 0.5523; neighbours 1 Te at 1.89 Å, 2 Pb at 2.41–2.54 Å
O ×4 at 0.5069 0.3698 0.0436; neighbours 1 Te at 1.87 Å, 1 Pb at 2.32 Å
O ×4 at 0.7350 0.6592 0.2387; neighbours 1 U at 1.82 Å
O ×4 at 0.9379 0.2786 0.8243; neighbours 1 Te at 1.92 Å, 1 U at 2.27 Å, 1 Pb at 2.70 Å
O ×4 at 0.5538 0.6493 0.7438; neighbours 1 Te at 1.88 Å, 1 U at 2.27 Å
O ×4 at 0.2574 0.5256 0.1174; neighbours 1 Te at 1.88 Å, 2 Pb at 2.40–2.64 Å
O ×4 at 0.9132 0.8030 0.4502; neighbours 1 Te at 1.89 Å, 1 U at 2.44 Å, 1 Pb at 2.63 Å
O ×4 at 0.4950 0.0347 0.1318; neighbours 1 Te at 1.88 Å, 2 Pb at 2.40–2.79 Å
Volume 267.4 Å³ per formula unit, formation energy -1.707 eV/atom

---

Pb2UTeO8
Space group P2_1/c (No. 14), 24 atoms in the conventional cell
Cell: a = 5.716 Å, b = 7.762 Å, c = 7.906 Å, β = 90.91 °
U ×2 at 0.5000 0.5000 0.5000; neighbours 6 O at 1.84–2.23 Å
Te ×2 at 0.5000 0.5000 0.0000; neighbours 6 O at 1.91–1.94 Å
Pb ×4 at 0.0021 0.3367 0.8146; neighbours 7 O at 2.36–3.01 Å
O ×4 at 0.6322 0.2706 0.9965; neighbours 1 Te at 1.93 Å, 1 U at 2.23 Å, 1 Pb at 2.63 Å
O ×4 at 0.3899 0.4723 0.7685; neighbours 1 Te at 1.94 Å, 1 U at 2.23 Å, 1 Pb at 2.49 Å
O ×4 at 0.2027 0.4341 0.4348; neighbours 1 U at 1.84 Å, 2 Pb at 2.57–2.89 Å
O ×4 at 0.2022 0.4156 0.0665; neighbours 1 Te at 1.91 Å, 3 Pb at 2.36–3.01 Å
Volume 175.3 Å³ per formula unit, formation energy -1.944 eV/atom

---

PbUTe2O8
Space group P2_1/c (No. 14), 48 atoms in the conventional cell
Cell: a = 7.775 Å, b = 7.045 Å, c = 13.682 Å, β = 94.11 °
U ×4 at 0.9495 0.3451 0.1906; neighbours 7 O at 1.83–2.60 Å
Te ×4 at 0.3527 0.8124 0.5465; neighbours 3 O at 1.87–1.91 Å
Te ×4 at 0.1849 0.1639 0.9214; neighbours 4 O at 1.86–2.30 Å
Pb ×4 at 0.4331 0.1281 0.1722; neighbours 7 O at 2.27–3.06 Å
O ×4 at 0.7361 0.3227 0.2401; neighbours 1 U at 1.84 Å, 2 Pb at 2.83 Å
O ×4 at 0.6121 0.8569 0.1415; neighbours 1 Te at 1.86 Å, 2 Pb at 2.42–3.06 Å
O ×4 at 0.8359 0.8604 0.3550; neighbours 1 U at 1.83 Å, 1 Pb at 2.66 Å
O ×4 at 0.4775 0.3215 0.0437; neighbours 1 Te at 1.87 Å, 1 Pb at 2.27 Å
O ×4 at 0.9198 0.6669 0.1818; neighbours 1 Te at 1.98 Å, 2 U at 2.28–2.33 Å
O ×4 at 0.2920 0.5507 0.5368; neighbours 2 Te at 1.91–2.30 Å, 1 Pb at 2.44 Å
O ×4 at 0.1682 0.8852 0.4584; neighbours 1 Te at 1.88 Å, 1 U at 2.19 Å
O ×4 at 0.0615 0.5263 0.3477; neighbours 1 Te at 1.90 Å, 2 U at 2.31–2.60 Å
Volume 186.9 Å³ per formula unit, formation energy -1.914 eV/atom

---

Zn3Pb3V2TeO14
Space group P321 (No. 150), 23 atoms in the conventional cell
Cell: a = 8.623 Å, c = 5.155 Å
V ×2 at 0.3333 0.6667 0.9460; neighbours 4 O at 1.67–1.73 Å
Zn ×3 at 0.7557 0.7557 0.0000; neighbours 4 O at 1.93–1.97 Å
Te ×1 at 0.0000 0.0000 0.5000; neighbours 6 O at 1.92 Å
Pb ×3 at 0.0000 0.6102 0.5000; neighbours 8 O at 2.31–3.07 Å
O ×2 at 0.3333 0.6667 0.2706; neighbours 1 V at 1.67 Å, 3 Pb at 2.91 Å
O ×6 at 0.9148 0.7912 0.7133; neighbours 1 Te at 1.92 Å, 1 Zn at 1.93 Å, 1 Pb at 2.31 Å
O ×6 at 0.2651 0.8091 0.8212; neighbours 1 V at 1.73 Å, 1 Zn at 1.97 Å, 2 Pb at 2.64–3.07 Å
Volume 331.9 Å³ per formula unit, formation energy -1.795 eV/atom

---

PbThV2O8
Space group I-4m2 (No. 119), 24 atoms in the conventional cell
Cell: a = 7.408 Å, c = 6.485 Å
Th ×2 at 0.0000 0.0000 0.5000; neighbours 8 O at 2.40–2.45 Å
V ×2 at 0.5000 0.5000 0.5000; neighbours 4 O at 1.71 Å
V ×2 at 0.5000 0.0000 0.7500; neighbours 4 O at 1.72 Å
Pb ×2 at 0.0000 0.5000 0.7500; neighbours 8 O at 2.48–2.61 Å
O ×8 at 0.6717 0.5000 0.6771; neighbours 1 V at 1.71 Å, 1 Th at 2.45 Å, 1 Pb at 2.48 Å
O ×8 at 0.5000 0.8141 0.9087; neighbours 1 V at 1.72 Å, 1 Th at 2.40 Å, 1 Pb at 2.61 Å
Volume 178.0 Å³ per formula unit, formation energy -2.691 eV/atom
Same arrangement of atoms: CaCeV2O8, EuBiV2O8, SmBiV2O8

---

PbThV2O8
Space group I-4 (No. 82), 24 atoms in the conventional cell
Cell: a = 5.171 Å, c = 11.793 Å
Th ×2 at 0.0000 0.5000 0.2500; neighbours 8 O at 2.41–2.44 Å
V ×2 at 0.0000 0.0000 0.5000; neighbours 4 O at 1.73 Å
V ×2 at 0.5000 0.0000 0.2500; neighbours 4 O at 1.72 Å
Pb ×2 at 0.5000 0.5000 0.5000; neighbours 8 O at 2.56 Å
O ×8 at 0.7536 0.8800 0.5834; neighbours 1 V at 1.73 Å, 1 Th at 2.44 Å, 1 Pb at 2.56 Å
O ×8 at 0.3572 0.2506 0.3228; neighbours 1 V at 1.72 Å, 1 Th at 2.41 Å, 1 Pb at 2.56 Å
Volume 157.7 Å³ per formula unit, formation energy -2.692 eV/atom
Same arrangement of atoms: NaEuMo2O8, NaBiW2O8, AgCr2BiO8, LiCeMo2O8